# Crystal structures (computed, ±3 kJ/mol per atom)

### CaCl2O2
Space group C2/c (No. 15), 40 atoms in the conventional cell
Cell: a = 16.754 Å, b = 6.398 Å, c = 6.594 Å, β = 90.10 °
Ca ×8 at 0.7917 0.7505 0.7496; neighbours 6 O at 2.40–2.47 Å, 4 Cl at 2.90–3.43 Å
Cl ×8 at 0.5854 0.0358 0.3902; neighbours 1 O at 1.69 Å, 2 Ca at 2.91–3.43 Å
Cl ×8 at 0.9147 0.9636 0.3893; neighbours 1 O at 1.69 Å, 2 Ca at 2.90–3.43 Å
O ×8 at 0.6837 0.0719 0.4371; neighbours 1 Cl at 1.69 Å, 3 Ca at 2.40–2.47 Å
O ×8 at 0.8164 0.9269 0.4354; neighbours 1 Cl at 1.69 Å, 3 Ca at 2.40–2.46 Å
Volume 88.4 Å³ per formula unit, formation energy -667 kJ/mol

### MgSb2O4
Space group P2_1/c (No. 14), 28 atoms in the conventional cell
Cell: a = 4.731 Å, b = 7.366 Å, c = 11.806 Å, β = 97.00 °
Mg ×4 at 0.4774 0.5606 0.7311; neighbours 4 O at 1.99–2.27 Å
Sb ×4 at 0.1124 0.8560 0.9171; neighbours 4 O at 1.98–2.21 Å
Sb ×4 at 0.0202 0.1083 0.3633; neighbours 3 O at 1.96–1.98 Å
O ×4 at 0.7275 0.1029 0.6336; neighbours 2 Sb at 1.96–2.13 Å, 1 Mg at 1.99 Å
O ×4 at 0.8409 0.8060 0.4831; neighbours 2 Sb at 1.96–1.98 Å
O ×4 at 0.2193 0.5670 0.5834; neighbours 1 Mg at 2.00 Å, 2 Sb at 2.05–2.21 Å
O ×4 at 0.7179 0.7135 0.2375; neighbours 1 Sb at 1.98 Å, 2 Mg at 2.01–2.27 Å
Volume 102.1 Å³ per formula unit, formation energy -1156 kJ/mol